# Lowest-energy products of mixtures of solids, 0 K (computed)

LaI3 + NdI3: no products of lower energy found

BI3 + NiI2: no products of lower energy found

5 Ce2S3 + 4 PtS2 ⟶ Ce10S19 + 4 PtS
Formation energies (kJ/mol): Ce2S3 -1189.0; PtS2 -107.2; Ce10S19 -6103.7; PtS -79.1.
ΔE = 1×(-6103.7) + 4×(-79.1) − 5×(-1189.0) − 4×(-107.2) ≈ -46 ± 80 kJ/mol

BF3 + Tb ⟶ B + TbF3
Formation energies (kJ/mol): BF3 -1169; Tb 0; B 0; TbF3 -1698.
ΔE = 1×(0) + 1×(-1698) − 1×(-1169) − 1×(0) = -529 ± 10 kJ/mol

NiCl2 + UCl6: no products of lower energy found

CuBr2 + SnBr4: no products of lower energy found

* * *

LaI3 + Pd: no products of lower energy found

BeS + Ce2S3: no products of lower energy found

EuCl2 + Ho: no products of lower energy found

3 VCl5 + 2 Ir ⟶ 2 IrCl3 + 3 VCl3
Formation energies (eV): VCl5 -6.211800; Ir 0.000000; IrCl3 -2.662280; VCl3 -6.118600.
ΔE = 2×(-2.662280) + 3×(-6.118600) − 3×(-6.211800) − 2×(0.000000) ≈ -5.04 ± 0.4 eV

5 Ce2Se3 + 12 NiSe ⟶ Ce10Se19 + 4 Ni3Se2
Formation energies (eV): Ce2Se3 -11.249; NiSe -0.812; Ce10Se19 -58.628; Ni3Se2 -1.892.
ΔE = 1×(-58.628) + 4×(-1.892) − 5×(-11.249) − 12×(-0.812) ≈ -0.21 ± 1.2 eV

UO3 + MgO ⟶ MgUO4
Formation energies (eV): UO3 -12.8786; MgO -6.2569; MgUO4 -19.4906.
ΔE = 1×(-19.4906) − 1×(-12.8786) − 1×(-6.2569) ≈ -0.36 ± 0.1 eV

2 HgF2 + Ti ⟶ 2 Hg + TiF4
Formation energies (eV): HgF2 -4.62; Ti 0.00; Hg 0.00; TiF4 -17.33.
ΔE = 2×(0.00) + 1×(-17.33) − 2×(-4.62) − 1×(0.00) = -8.09 ± 0.14 eV

3 BaO + 2 Dy ⟶ 3 Ba + Dy2O3
Formation energies (eV): BaO -5.729; Dy 0.000; Ba 0.000; Dy2O3 -19.395.
ΔE = 3×(0.000) + 1×(-19.395) − 3×(-5.729) − 2×(0.000) ≈ -2.21 ± 0.16 eV